Crystal structures of Ag2BaMgMnV2O8 (calculated, from a machine-learned potential, ±2 kcal/mol)

a) P1, 218.7 Å³ per formula unit, energy above the lowest 8.7 kcal/mol
   Ba: 7 O at 2.59–2.79 Å
   Mg: 5 O at 1.95–2.12 Å
   Mn: 4 O at 2.03–2.10 Å
   V: 4 O at 1.69–1.94 Å
   Ag: 4 to 5 O at 2.20–2.73 Å
   O: 1 V at 1.69–1.94 Å, 0 to 1 Mg at 1.95–2.12 Å, 0 to 2 Ag at 2.20–2.73 Å, 0 to 1 Ba at 2.59–2.79 Å, 0 to 1 Mn at 2.03–2.10 Å
b) P1, 207.7 Å³ per formula unit, energy above the lowest 0.0 kcal/mol
   Ba: 9 O at 2.70–3.35 Å
   Mg: 5 O at 1.97–2.08 Å
   Mn: 5 O at 2.09–2.20 Å
   V: 4 O at 1.70–1.92 Å
   Ag: 4 to 5 O at 2.23–2.73 Å
   O: 1 V at 1.70–1.92 Å, 0 to 2 Ag at 2.23–2.73 Å, 0 to 2 Ba at 2.70–3.35 Å, 0 to 1 Mg at 1.97–2.08 Å, 0 to 1 Mn at 2.09–2.20 Å

---

Relaxed crystal structures (±5 kJ/mol per atom)

### Ag2BaCuV2O8
Space group P-1 (No. 2), 28 atoms in the conventional cell
Cell: a = 5.393 Å, b = 5.570 Å, c = 14.235 Å, α = 94.22 °, β = 90.65 °, γ = 117.74 °
Ba ×2 at 0.4568 0.9429 0.7484; neighbours 11 O at 2.70–3.62 Å
V ×2 at 0.8336 0.6742 0.8721; neighbours 4 O at 1.68–1.74 Å
V ×2 at 0.1388 0.2789 0.6258; neighbours 4 O at 1.68–1.75 Å
Cu ×1 at 0.5000 0.0000 0.0000; neighbours 6 O at 1.95–2.45 Å
Cu ×1 at 0.5000 0.0000 0.5000; neighbours 6 O at 1.95–2.46 Å
Ag ×2 at 0.1676 0.3254 0.9122; neighbours 4 O at 2.33–2.43 Å
Ag ×2 at 0.8048 0.6167 0.5877; neighbours 5 O at 2.38–2.48 Å
O ×2 at 0.5774 0.7550 0.9151; neighbours 1 V at 1.74 Å, 1 Cu at 1.95 Å, 1 Ag at 2.38 Å, 1 Ba at 2.85 Å
O ×2 at 0.1654 0.9044 0.9205; neighbours 1 V at 1.74 Å, 1 Cu at 1.95 Å, 1 Ag at 2.35 Å, 1 Ba at 2.89 Å
O ×2 at 0.2293 0.0301 0.5846; neighbours 1 V at 1.74 Å, 1 Cu at 1.96 Å, 1 Ag at 2.38 Å, 1 Ba at 2.80 Å
O ×2 at 0.7806 0.1724 0.6040; neighbours 1 V at 1.75 Å, 1 Cu at 1.95 Å, 1 Ag at 2.45 Å, 1 Ba at 2.70 Å
O ×2 at 0.8502 0.7142 0.7558; neighbours 1 V at 1.68 Å, 1 Ag at 2.40 Å, 2 Ba at 2.91–2.94 Å
O ×2 at 0.2105 0.3390 0.7426; neighbours 1 V at 1.68 Å, 1 Ag at 2.43 Å, 3 Ba at 2.98–3.62 Å
O ×2 at 0.6597 0.4221 0.4218; neighbours 1 V at 1.71 Å, 2 Ag at 2.41–2.48 Å, 1 Cu at 2.46 Å, 1 Ba at 2.91 Å
O ×2 at 0.7496 0.3470 0.8914; neighbours 1 V at 1.71 Å, 1 Ag at 2.33 Å, 1 Cu at 2.45 Å, 1 Ba at 2.77 Å
Volume 188.4 Å³ per formula unit, formation energy -2622 kJ/mol

### KPdF3
Space group Pm-3m (No. 221), 5 atoms in the conventional cell
Cell: a = 4.249 Å
K ×1 at 0.0000 0.0000 0.0000; neighbours 12 F at 3.00 Å
Pd ×1 at 0.5000 0.5000 0.5000; neighbours 6 F at 2.12 Å
F ×3 at 0.5000 0.0000 0.5000; neighbours 2 Pd at 2.12 Å, 4 K at 3.00 Å
Volume 76.7 Å³ per formula unit, formation energy -961 kJ/mol
Same arrangement of atoms: PbFeO3, CsCaCl3, BaNbO3, KNiF3

### CoP4O12
Space group C2/c (No. 15), 68 atoms in the conventional cell
Cell: a = 13.135 Å, b = 7.413 Å, c = 10.123 Å, β = 118.07 °
Co ×4 at 0.2500 0.2500 0.0000; neighbours 6 O at 1.97–1.99 Å
P ×8 at 0.5200 0.2592 0.5146; neighbours 4 O at 1.49–1.60 Å
P ×8 at 0.1747 0.5296 0.1784; neighbours 4 O at 1.47–1.60 Å
O ×8 at 0.5716 0.1085 0.6433; neighbours 2 P at 1.60 Å
O ×8 at 0.7723 0.4203 0.6620; neighbours 1 P at 1.47 Å, 1 Co at 1.98 Å
O ×8 at 0.5801 0.2476 0.4220; neighbours 1 P at 1.49 Å, 1 Co at 1.99 Å
O ×8 at 0.7461 0.5439 0.8756; neighbours 1 P at 1.49 Å, 1 Co at 1.97 Å
O ×8 at 0.8897 0.2995 0.9219; neighbours 2 P at 1.58–1.60 Å
O ×8 at 0.5242 0.5709 0.1002; neighbours 1 P at 1.51 Å
Volume 217.4 Å³ per formula unit, formation energy -3304 kJ/mol

### Ce5Sb4As
Space group I4/mmm (No. 139), 20 atoms in the conventional cell
Cell: a = 4.474 Å, c = 31.588 Å
Ce ×4 at 0.0000 0.0000 0.7998; neighbours 6 Sb at 3.16–3.20 Å, 12 Ce at 4.46–4.57 Å
Ce ×4 at 0.0000 0.0000 0.5959; neighbours 1 As at 3.03 Å, 5 Sb at 3.17–3.24 Å, 12 Ce at 4.38–4.57 Å
Ce ×2 at 0.5000 0.5000 0.5000; neighbours 2 Sb at 3.15 Å, 4 As at 3.16 Å, 12 Ce at 4.38–4.47 Å
Sb ×4 at 0.0000 0.0000 0.9003; neighbours 6 Ce at 3.15–3.17 Å
Sb ×4 at 0.5000 0.5000 0.8015; neighbours 6 Ce at 3.16–3.24 Å
As ×2 at 0.5000 0.5000 0.0000; neighbours 6 Ce at 3.03–3.16 Å
Volume 316.2 Å³ per formula unit, formation energy -1386 kJ/mol